# Crystal structures (calculated, from a machine-learned potential, ±0.03 eV/atom)

Ba2ZnP2F
Space group Pmm2 (No. 25), 6 atoms in the conventional cell
Cell: a = 4.129 Å, b = 4.769 Å, c = 8.173 Å
Ba ×1 at 0.5000 0.5000 0.3069; neighbours 1 F at 2.48 Å, 6 P at 3.25–3.63 Å, 4 Zn at 3.52 Å
Ba ×1 at 0.0000 0.5000 0.8409; neighbours 2 F at 2.45 Å, 6 P at 3.55–3.85 Å, 2 Zn at 3.69 Å
Zn ×1 at 0.0000 0.0000 0.4971; neighbours 3 P at 2.34–2.38 Å, 6 Ba at 3.52–3.69 Å
P ×1 at 0.5000 0.0000 0.6415; neighbours 2 Zn at 2.38 Å, 6 Ba at 3.55–3.63 Å
P ×1 at 0.0000 0.0000 0.2105; neighbours 1 Zn at 2.34 Å, 6 Ba at 3.25–3.85 Å
F ×1 at 0.5000 0.5000 0.0029; neighbours 3 Ba at 2.45–2.48 Å
Volume 160.9 Å³ per formula unit, formation energy -1.514 eV/atom

Ba2PdF6
Space group Cmce (No. 64), 36 atoms in the conventional cell
Cell: a = 17.085 Å, b = 6.140 Å, c = 6.135 Å
Ba ×8 at 0.1605 0.0000 0.0000; neighbours 8 F at 2.63–2.67 Å
Pd ×4 at 0.5000 0.0000 0.0000; neighbours 4 F at 1.97 Å
F ×8 at 0.2500 0.7445 0.7500; neighbours 4 Ba at 2.63–2.67 Å
F ×16 at 0.0818 0.3406 0.8403; neighbours 1 Pd at 1.97 Å, 2 Ba at 2.67 Å
Volume 160.9 Å³ per formula unit, formation energy -3.257 eV/atom

Ba3RhF12
Space group Cm (No. 8), 32 atoms in the conventional cell
Cell: a = 13.750 Å, b = 8.576 Å, c = 6.652 Å, β = 90.15 °
Ba ×2 at 0.5156 0.5000 0.5003; neighbours 8 F at 2.64–2.78 Å
Ba ×4 at 0.7608 0.7253 0.9998; neighbours 8 F at 2.46–2.80 Å
Rh ×2 at 0.5009 0.5000 0.0003; neighbours 8 F at 1.98 Å
F ×4 at 0.0841 0.1334 0.1725; neighbours 1 Rh at 1.98 Å, 2 Ba at 2.64–2.80 Å
F ×4 at 0.9185 0.8679 0.8246; neighbours 1 Rh at 1.98 Å, 2 Ba at 2.75–2.78 Å
F ×2 at 0.7816 0.5000 0.2243; neighbours 2 Ba at 2.46 Å
F ×4 at 0.0836 0.8663 0.8286; neighbours 1 Rh at 1.98 Å, 2 Ba at 2.64–2.80 Å
F ×2 at 0.1958 0.5000 0.8555; neighbours 2 Ba at 2.70 Å
F ×4 at 0.9189 0.1323 0.1755; neighbours 1 Rh at 1.98 Å, 2 Ba at 2.75–2.78 Å
F ×2 at 0.7797 0.5000 0.7738; neighbours 2 Ba at 2.46 Å
F ×2 at 0.1963 0.5000 0.1441; neighbours 2 Ba at 2.69 Å
Volume 392.2 Å³ per formula unit, formation energy -2.557 eV/atom

Ba3RuF6
Space group R-3m (No. 166), 30 atoms in the conventional cell
Cell: a = 9.608 Å, c = 9.614 Å
Ba ×9 at 0.1667 0.3333 0.8333; neighbours 6 F at 2.61–2.64 Å
Ru ×3 at 0.3333 0.6667 0.6667; neighbours 6 F at 2.48 Å
F ×18 at 0.3917 0.1959 0.4333; neighbours 1 Ru at 2.48 Å, 3 Ba at 2.61–2.64 Å
Volume 256.2 Å³ per formula unit, formation energy -2.917 eV/atom

Ba2SnS3F2
Space group Pnma (No. 62), 32 atoms in the conventional cell
Cell: a = 6.172 Å, b = 19.235 Å, c = 6.260 Å
Ba ×8 at 0.7467 0.5768 0.4967; neighbours 4 F at 2.64 Å, 6 S at 3.27–4.12 Å
Sn ×4 at 0.6539 0.2500 0.5839; neighbours 4 S at 2.34–2.46 Å
S ×8 at 0.2429 0.8624 0.5157; neighbours 1 Sn at 2.34 Å, 5 Ba at 3.27–4.12 Å
S ×4 at 0.2583 0.2500 0.5373; neighbours 2 Sn at 2.46 Å, 2 Ba at 3.34 Å
F ×8 at 0.9992 0.0008 0.2530; neighbours 4 Ba at 2.64 Å
Volume 185.8 Å³ per formula unit, formation energy -2.478 eV/atom

Ba2Sb2F11
Space group P1 (No. 1), 45 atoms in the conventional cell
Cell: a = 7.107 Å, b = 7.109 Å, c = 16.534 Å, α = 89.98 °, β = 89.96 °, γ = 60.06 °
Ba ×1 at 0.6419 0.9692 0.6661; neighbours 9 F at 2.61–2.89 Å
Ba ×1 at 0.2881 0.5796 0.8072; neighbours 11 F at 2.68–3.39 Å
Ba ×1 at 0.9699 0.3876 0.9995; neighbours 9 F at 2.61–2.88 Å
Ba ×1 at 0.1325 0.2888 0.4738; neighbours 11 F at 2.69–3.39 Å
Ba ×1 at 0.5780 0.1313 0.1409; neighbours 11 F at 2.69–3.36 Å
Ba ×1 at 0.3887 0.6422 0.3327; neighbours 9 F at 2.60–2.89 Å
Sb ×1 at 0.5688 0.9296 0.9007; neighbours 5 F at 1.92–2.27 Å
Sb ×1 at 0.9681 0.2672 0.7405; neighbours 6 F at 1.96–2.11 Å
Sb ×1 at 0.7650 0.9682 0.4072; neighbours 6 F at 1.96–2.11 Å
Sb ×1 at 0.9293 0.5014 0.2340; neighbours 5 F at 1.92–2.26 Å
Sb ×1 at 0.2668 0.7649 0.0739; neighbours 6 F at 1.96–2.11 Å
Sb ×1 at 0.5014 0.5689 0.5672; neighbours 5 F at 1.92–2.26 Å
F ×1 at 0.3471 0.9884 0.0479; neighbours 1 Sb at 1.98 Å, 2 Ba at 2.79–2.88 Å
F ×1 at 0.6370 0.1013 0.9783; neighbours 1 Sb at 1.99 Å, 1 Ba at 2.71 Å
F ×1 at 0.9873 0.6643 0.3815; neighbours 1 Sb at 1.98 Å, 2 Ba at 2.79–2.89 Å
F ×1 at 0.2810 0.6371 0.4867; neighbours 1 Sb at 1.92 Å, 2 Ba at 2.66–3.15 Å
F ×1 at 0.8449 0.7027 0.1202; neighbours 1 Sb at 2.26 Å, 2 Ba at 2.69–2.79 Å
F ×1 at 0.2221 0.5008 0.2249; neighbours 1 Sb at 2.08 Å, 2 Ba at 2.60–2.93 Å
F ×1 at 0.0820 0.2806 0.1537; neighbours 1 Sb at 1.92 Å, 2 Ba at 2.67–3.14 Å
F ×1 at 0.2780 0.2236 0.8916; neighbours 1 Sb at 2.09 Å, 2 Ba at 2.61–2.92 Å
F ×1 at 0.7037 0.4519 0.4531; neighbours 1 Sb at 2.26 Å, 2 Ba at 2.69–2.79 Å
F ×1 at 0.2684 0.4712 0.0540; neighbours 1 Sb at 2.11 Å, 2 Ba at 2.63–2.73 Å
F ×1 at 0.6388 0.0806 0.8202; neighbours 1 Sb at 1.92 Å, 2 Ba at 2.66–3.16 Å
F ×1 at 0.6642 0.3486 0.7149; neighbours 1 Sb at 1.98 Å, 2 Ba at 2.79–2.89 Å
F ×1 at 0.9166 0.7062 0.8918; neighbours 1 Sb at 2.18 Å, 2 Ba at 2.71–2.75 Å
F ×1 at 0.5755 0.5565 0.0561; neighbours 1 Sb at 1.96 Å, 2 Ba at 2.61–3.32 Å
F ×1 at 0.7059 0.3761 0.2243; neighbours 1 Sb at 2.18 Å, 2 Ba at 2.71–2.76 Å
F ×1 at 0.2612 0.6356 0.6446; neighbours 1 Sb at 1.99 Å, 1 Ba at 2.71 Å
F ×1 at 0.2458 0.7735 0.9555; neighbours 1 Sb at 1.96 Å, 1 Ba at 2.76 Å
F ×1 at 0.4718 0.2607 0.3870; neighbours 1 Sb at 2.11 Å, 2 Ba at 2.63–2.73 Å
F ×1 at 0.0352 0.9985 0.4049; neighbours 1 Sb at 2.04 Å, 2 Ba at 2.73–2.79 Å
F ×1 at 0.3759 0.9171 0.5581; neighbours 1 Sb at 2.18 Å, 2 Ba at 2.71–2.76 Å
F ×1 at 0.9988 0.9666 0.7377; neighbours 1 Sb at 2.04 Å, 2 Ba at 2.73–2.79 Å
F ×1 at 0.8699 0.5761 0.7240; neighbours 1 Sb at 1.96 Å, 2 Ba at 2.61–3.29 Å
F ×1 at 0.5545 0.8696 0.3904; neighbours 1 Sb at 1.96 Å, 2 Ba at 2.61–3.29 Å
F ×1 at 0.7730 0.9793 0.2887; neighbours 1 Sb at 1.96 Å, 1 Ba at 2.75 Å
F ×1 at 0.2610 0.2677 0.7207; neighbours 1 Sb at 2.11 Å, 2 Ba at 2.63–2.73 Å
F ×1 at 0.4516 0.8445 0.7864; neighbours 1 Sb at 2.27 Å, 2 Ba at 2.68–2.79 Å
F ×1 at 0.1026 0.2611 0.3113; neighbours 1 Sb at 1.99 Å, 1 Ba at 2.71 Å
F ×1 at 0.8230 0.3616 0.8514; neighbours 1 Sb at 2.04 Å, 2 Ba at 2.71–3.39 Å
F ×1 at 0.3637 0.8155 0.1844; neighbours 1 Sb at 2.05 Å, 2 Ba at 2.71–3.36 Å
F ×1 at 0.9661 0.0343 0.0722; neighbours 1 Sb at 2.04 Å, 2 Ba at 2.73–2.80 Å
F ×1 at 0.5001 0.2771 0.5581; neighbours 1 Sb at 2.08 Å, 2 Ba at 2.61–2.93 Å
F ×1 at 0.9796 0.2491 0.6220; neighbours 1 Sb at 1.96 Å, 1 Ba at 2.75 Å
F ×1 at 0.8151 0.8230 0.5179; neighbours 1 Sb at 2.04 Å, 2 Ba at 2.71–3.39 Å
Volume 241.3 Å³ per formula unit, formation energy -3.050 eV/atom